# Coordination of Nb by Se alone, 269 crystal sites (computed)

neighbours	share
6	61%
8	26%
7	9%
4	5%